## Isostructural SrQ3, Q = La, Sm, Eu, Gd, Tb and Dy, I4/mmm (No. 139) (computed, from a machine-learned potential, ±0.05 eV/atom)

| compound | a (Å) | c (Å) | volume per formula unit (Å³) | shortest distance from Q (Å) | formation energy from the elements (eV/atom) |
| --- | --- | --- | --- | --- | --- |
| SrLa3 | 5.447 | 10.873 | 161.3 | 3.85 | 0.133 |
| SrSm3 | 5.308 | 10.632 | 149.8 | 3.75 | 0.206 |
| SrEu3 | 5.835 | 11.703 | 199.2 | 4.13 | 0.010 |
| SrGd3 | 5.263 | 10.454 | 144.8 | 3.71 | 0.209 |
| SrTb3 | 5.206 | 10.327 | 139.9 | 3.67 | 0.233 |
| SrDy3 | 5.164 | 10.312 | 137.5 | 3.65 | 0.247 |

## Relaxed crystal structures

### SrYb3
Space group Fm-3m (No. 225), 16 atoms in the conventional cell
Cell: a = 8.810 Å
Sr ×4 at 0.0000 0.0000 0.0000; neighbours 14 Yb at 3.81–4.40 Å
Yb ×8 at 0.2500 0.7500 0.7500; neighbours 10 Yb at 3.81–4.40 Å, 4 Sr at 3.81 Å
Yb ×4 at 0.0000 0.5000 0.0000; neighbours 8 Yb at 3.81 Å, 6 Sr at 4.40 Å
Volume 170.9 Å³ per formula unit, formation energy 0.030 eV/atom
Same arrangement of atoms: NaY3, WAg3, Ti3Ta, Pt3Sb

### SrZn11
Space group I4_1/amd (No. 141), 48 atoms in the conventional cell, origin choice 2
Cell: a = 10.703 Å, c = 6.866 Å
Sr ×4 at 0.0000 0.7500 0.6250; neighbours 22 Zn at 3.32–3.71 Å
Zn ×32 at 0.2937 0.8727 0.5694; neighbours 10 Zn at 2.60–2.95 Å, 2 Sr at 3.32–3.43 Å
Zn ×4 at 0.5000 0.7500 0.3750; neighbours 12 Zn at 2.81–2.90 Å, 2 Sr at 3.43 Å
Zn ×8 at 0.2500 0.7500 0.2500; neighbours 10 Zn at 2.60–2.81 Å, 2 Sr at 3.71 Å
Volume 196.6 Å³ per formula unit, formation energy -0.175 eV/atom
Same arrangement of atoms: EuZn11, SrCd11, PrZn11, EuCd11

## Isostructural SrE, E = O, S and Se, Fm-3m (No. 225) (±0.7 kcal/mol per atom)

| compound | a (Å) | formation energy (kcal/mol) |
| --- | --- | --- |
| SrO | 5.139 | -142 |
| SrS | 5.994 | -115 |
| SrSe | 6.217 | -110 |

## Isostructural SrJ5, J = Cu, Ag and Au, P6/mmm (No. 191) (±5 kJ/mol per atom)

compound  a (Å)  c (Å)  formation energy (kJ/mol)
SrCu5     5.235  4.037  -26
SrAg5     5.649  4.593  -84
SrAu5     5.593  4.550  -223

## Relaxed crystal structure (±0.05 eV/atom)

SrCaAl2Si2N6
Space group P1 (No. 1), 12 atoms in the conventional cell
Cell: a = 5.100 Å, b = 5.670 Å, c = 5.692 Å, α = 60.29 °, β = 89.77 °, γ = 89.86 °
Sr ×1 at 0.9988 0.0066 0.3153; neighbours 9 N at 2.59–3.32 Å
Ca ×1 at 0.4968 0.9938 0.7017; neighbours 6 N at 2.43–3.05 Å
Al ×1 at 0.5240 0.6479 0.3295; neighbours 4 N at 1.86–1.92 Å
Al ×1 at 0.0220 0.3491 0.6693; neighbours 4 N at 1.84–1.90 Å
Si ×1 at 0.5195 0.3550 0.9758; neighbours 4 N at 1.73–1.78 Å
Si ×1 at 0.0168 0.6477 0.0191; neighbours 4 N at 1.71–1.78 Å
N ×1 at 0.4984 0.0173 0.2261; neighbours 1 Si at 1.73 Å, 1 Al at 1.88 Å, 2 Sr at 2.59 Å, 2 Ca at 2.64–3.05 Å
N ×1 at 0.9891 0.9844 0.7847; neighbours 1 Si at 1.71 Å, 1 Al at 1.84 Å, 2 Ca at 2.55–2.63 Å, 2 Sr at 2.61–3.08 Å
N ×1 at 0.8771 0.5566 0.3295; neighbours 1 Si at 1.73 Å, 2 Al at 1.85–1.87 Å, 2 Sr at 2.59–3.22 Å
N ×1 at 0.8526 0.4568 0.8985; neighbours 2 Si at 1.76–1.78 Å, 1 Al at 1.90 Å, 2 Sr at 2.59–3.32 Å
N ×1 at 0.3798 0.4242 0.6696; neighbours 1 Si at 1.74 Å, 2 Al at 1.86–1.88 Å, 1 Ca at 2.43 Å
N ×1 at 0.3551 0.5607 0.0809; neighbours 2 Si at 1.76–1.78 Å, 1 Al at 1.92 Å, 1 Ca at 2.44 Å, 1 Sr at 3.29 Å
Volume 143.0 Å³ per formula unit, formation energy -1.451 eV/atom

## Crystal structures of SrAlSi5N7O2 (±7 meV/atom)

1) P1, 193.0 Å³ per formula unit, energy above the lowest 0 meV/atom
   Sr: 5 N at 2.54–3.42 Å, 1 O at 2.65 Å
   Al: 1 O at 1.77 Å, 3 N at 1.82–1.87 Å
   Si: 0 to 1 O at 1.62–1.65 Å, 3 to 4 N at 1.68–1.80 Å
   N: 2 to 3 Si at 1.68–1.80 Å, 0 to 1 Al at 1.82–1.87 Å, 0 to 1 Sr at 2.54–3.42 Å
   O: 1 to 2 Si at 1.62–1.65 Å, 0 to 1 Al at 1.77 Å, 0 to 1 Sr at 2.65 Å
2) Pc, 185.0 Å³ per formula unit, energy above the lowest 1117 meV/atom
   Sr: 2 O at 2.24–2.99 Å, 6 N at 2.46–3.23 Å, 2 Si at 2.72–2.88 Å
   Al: 3 N at 1.86–1.99 Å, 1 O at 2.20 Å
   Si: 0 to 2 O at 1.68–1.75 Å, 2 to 3 N at 1.70–2.06 Å, 0 to 2 Si at 2.39–2.46 Å, 0 to 1 Sr at 2.72–2.88 Å
   N: 0 to 2 N at 1.48–1.51 Å, 1 to 3 Si at 1.70–2.06 Å, 0 to 1 Al at 1.86–1.99 Å, 0 to 2 Sr at 2.46–3.23 Å
   O: 2 Si at 1.68–1.75 Å, 0 to 1 Al at 2.20 Å, 1 Sr at 2.24–2.99 Å

## Relaxed crystal structure (±3 kJ/mol per atom)

Sr2AlV11O22
Space group P1 (No. 1), 36 atoms in the conventional cell
Cell: a = 5.690 Å, b = 5.693 Å, c = 13.271 Å, α = 90.02 °, β = 90.01 °, γ = 119.79 °
Sr ×1 at 0.6604 0.3277 0.5072; neighbours 12 O at 2.65–2.94 Å
Sr ×1 at 0.3337 0.6668 0.0100; neighbours 12 O at 2.67–2.88 Å
Al ×1 at 0.6660 0.3322 0.9676; neighbours 4 O at 1.77–1.82 Å
V ×1 at 0.9930 0.9931 0.6065; neighbours 6 O at 1.89–2.09 Å, 1 V at 2.78 Å
V ×1 at 0.9998 0.9988 0.9026; neighbours 6 O at 1.94–2.03 Å, 1 V at 2.61 Å
V ×1 at 0.9992 0.9984 0.0994; neighbours 6 O at 1.95–2.06 Å, 1 V at 2.61 Å
V ×1 at 0.9937 0.9943 0.3968; neighbours 6 O at 1.89–2.06 Å, 1 V at 2.78 Å
V ×1 at 0.0004 0.4995 0.2523; neighbours 6 O at 1.94–2.03 Å, 3 V at 2.83 Å
V ×1 at 0.5021 0.0057 0.2524; neighbours 6 O at 1.92–2.04 Å, 2 V at 2.81–2.83 Å
V ×1 at 0.4994 0.4975 0.2526; neighbours 6 O at 1.93–2.03 Å, 3 V at 2.81–2.85 Å
V ×1 at 0.0301 0.5138 0.7480; neighbours 6 O at 1.90–2.09 Å, 2 V at 2.60–2.64 Å
V ×1 at 0.4885 0.9783 0.7470; neighbours 6 O at 1.91–2.08 Å, 2 V at 2.64–2.66 Å
V ×1 at 0.4859 0.5106 0.7474; neighbours 6 O at 1.91–2.08 Å, 2 V at 2.60–2.66 Å
V ×1 at 0.3291 0.6614 0.4954; neighbours 5 O at 1.76–2.04 Å
O ×1 at 0.6661 0.3321 0.1733; neighbours 3 V at 1.92–1.96 Å
O ×1 at 0.3349 0.6689 0.3414; neighbours 4 V at 2.03 Å
O ×1 at 0.3351 0.6681 0.6494; neighbours 4 V at 2.00–2.04 Å
O ×1 at 0.6686 0.3340 0.8304; neighbours 1 Al at 1.82 Å, 3 V at 2.08–2.09 Å
O ×1 at 0.3489 0.1751 0.3339; neighbours 3 V at 1.92–1.94 Å, 1 Sr at 2.77 Å
O ×1 at 0.8253 0.6493 0.3359; neighbours 3 V at 1.89–1.95 Å, 1 Sr at 2.78 Å
O ×1 at 0.8272 0.1761 0.3355; neighbours 3 V at 1.90–1.95 Å, 1 Sr at 2.77 Å
O ×1 at 0.6564 0.8288 0.1731; neighbours 3 V at 1.94 Å, 1 Sr at 2.69 Å
O ×1 at 0.1734 0.3448 0.1716; neighbours 3 V at 1.94–1.96 Å, 1 Sr at 2.67 Å
O ×1 at 0.1734 0.8295 0.1726; neighbours 3 V at 1.94 Å, 1 Sr at 2.68 Å
O ×1 at 0.6571 0.8281 0.8292; neighbours 3 V at 1.91–1.95 Å, 1 Sr at 2.88 Å
O ×1 at 0.1743 0.3458 0.8322; neighbours 3 V at 1.90–1.95 Å, 1 Sr at 2.84 Å
O ×1 at 0.1736 0.8285 0.8308; neighbours 3 V at 1.90–1.94 Å, 1 Sr at 2.86 Å
O ×1 at 0.3527 0.1778 0.6707; neighbours 3 V at 1.94–1.97 Å, 1 Sr at 2.65 Å
O ×1 at 0.8280 0.6500 0.6686; neighbours 3 V at 1.89–1.99 Å, 1 Sr at 2.67 Å
O ×1 at 0.8303 0.1786 0.6689; neighbours 3 V at 1.91–1.99 Å, 1 Sr at 2.66 Å
O ×1 at 0.6889 0.8487 0.5003; neighbours 3 V at 1.78–2.06 Å, 2 Sr at 2.81–2.89 Å
O ×1 at 0.1516 0.3057 0.5003; neighbours 3 V at 1.76–2.09 Å, 2 Sr at 2.84–2.86 Å
O ×1 at 0.1564 0.8588 0.5006; neighbours 3 V at 1.82–2.03 Å, 2 Sr at 2.78–2.94 Å
O ×1 at 0.3168 0.1565 0.9987; neighbours 1 Al at 1.77 Å, 2 V at 2.02–2.06 Å, 2 Sr at 2.84–2.86 Å
O ×1 at 0.8399 0.6804 0.9987; neighbours 1 Al at 1.77 Å, 2 V at 2.03–2.06 Å, 2 Sr at 2.85 Å
O ×1 at 0.8398 0.1561 0.9987; neighbours 1 Al at 1.77 Å, 2 V at 2.02–2.06 Å, 2 Sr at 2.85–2.87 Å
Volume 373.1 Å³ per formula unit, formation energy −9503 kJ/mol

### BaSrCu2Al20O34
Space group Cm (No. 8), 116 atoms in the conventional cell
Cell: a = 9.668 Å, b = 5.618 Å, c = 22.481 Å, β = 90.01 °
Ba ×2 at 0.5013 0.5000 0.7520; neighbours 9 O at 2.76–3.24 Å
Sr ×2 at 0.8336 0.5000 0.2525; neighbours 9 O at 2.67–3.27 Å
Al ×2 at 0.4968 0.5000 0.3271; neighbours 4 O at 1.69–1.77 Å
Al ×2 at 0.8357 0.5000 0.6755; neighbours 4 O at 1.71–1.76 Å
Al ×2 at 0.8361 0.5000 0.8284; neighbours 4 O at 1.72–1.76 Å
Al ×2 at 0.4973 0.5000 0.1769; neighbours 4 O at 1.69–1.76 Å
Al ×2 at 0.1658 0.5000 0.4967; neighbours 6 O at 1.86–1.93 Å
Al ×2 at 0.1674 0.5000 0.9999; neighbours 6 O at 1.85–1.93 Å
Al ×4 at 0.0843 0.7525 0.6048; neighbours 6 O at 1.82–2.02 Å
Al ×2 at 0.3367 0.5000 0.6047; neighbours 6 O at 1.82–2.02 Å
Al ×4 at 0.2462 0.2537 0.3922; neighbours 6 O at 1.84–1.99 Å
Al ×2 at 0.0006 0.5000 0.3926; neighbours 6 O at 1.84–1.98 Å
Al ×4 at 0.7489 0.7474 0.1079; neighbours 6 O at 1.82–2.03 Å
Al ×2 at 0.9962 0.5000 0.1077; neighbours 6 O at 1.82–2.03 Å
Al ×4 at 0.0869 0.7463 0.8953; neighbours 6 O at 1.85–1.98 Å
Al ×2 at 0.3323 0.5000 0.8956; neighbours 6 O at 1.85–1.98 Å
Al ×2 at 0.8337 0.5000 0.5217; neighbours 4 O at 1.79–1.81 Å
Al ×2 at 0.4993 0.5000 0.0244; neighbours 4 O at 1.79–1.81 Å
Cu ×2 at 0.4971 0.5000 0.4725; neighbours 4 O at 1.87–2.01 Å
Cu ×2 at 0.8358 0.5000 0.9751; neighbours 4 O at 1.87–2.01 Å
O ×4 at 0.0901 0.7210 0.4448; neighbours 3 Al at 1.86–1.92 Å, 1 Cu at 1.91 Å
O ×2 at 0.3155 0.5000 0.4440; neighbours 1 Cu at 1.87 Å, 3 Al at 1.87–1.93 Å
O ×4 at 0.2465 0.2643 0.5488; neighbours 4 Al at 1.81–2.02 Å
O ×2 at 0.0094 0.5000 0.5493; neighbours 4 Al at 1.81–2.02 Å
O ×4 at 0.2429 0.2798 0.9478; neighbours 3 Al at 1.85–1.92 Å, 1 Cu at 1.91 Å
O ×2 at 0.0180 0.5000 0.9470; neighbours 3 Al at 1.87–1.93 Å, 1 Cu at 1.87 Å
O ×4 at 0.0863 0.7366 0.0518; neighbours 4 Al at 1.81–2.03 Å
O ×2 at 0.3240 0.5000 0.0523; neighbours 4 Al at 1.81–2.03 Å
O ×2 at 0.5024 0.5000 0.5619; neighbours 3 Al at 1.87 Å, 1 Cu at 2.01 Å
O ×2 at 0.8308 0.5000 0.4421; neighbours 4 Al at 1.79–1.99 Å
O ×2 at 0.8305 0.5000 0.0646; neighbours 3 Al at 1.87 Å, 1 Cu at 2.01 Å
O ×2 at 0.5022 0.5000 0.9447; neighbours 4 Al at 1.79–1.98 Å
O ×4 at 0.9110 0.2620 0.3500; neighbours 3 Al at 1.77–1.86 Å, 1 Sr at 2.67 Å
O ×2 at 0.6712 0.5000 0.3500; neighbours 3 Al at 1.76–1.86 Å, 1 Sr at 2.70 Å
O ×4 at 0.9200 0.2444 0.6486; neighbours 3 Al at 1.76–1.87 Å, 1 Ba at 2.81 Å
O ×2 at 0.6652 0.5000 0.6486; neighbours 3 Al at 1.76–1.87 Å, 1 Ba at 2.81 Å
O ×4 at 0.9214 0.2407 0.8532; neighbours 3 Al at 1.76–1.86 Å, 1 Ba at 2.76 Å
O ×2 at 0.6634 0.5000 0.8534; neighbours 3 Al at 1.76–1.86 Å, 1 Ba at 2.77 Å
O ×4 at 0.9124 0.2582 0.1518; neighbours 3 Al at 1.76–1.87 Å, 1 Sr at 2.75 Å
O ×2 at 0.6695 0.5000 0.1521; neighbours 3 Al at 1.76–1.87 Å, 1 Sr at 2.76 Å
O ×2 at 0.1649 0.5000 0.3510; neighbours 3 Al at 1.84 Å
O ×2 at 0.1682 0.5000 0.6407; neighbours 3 Al at 1.82 Å
O ×2 at 0.1681 0.5000 0.8537; neighbours 3 Al at 1.85 Å
O ×2 at 0.1649 0.5000 0.1433; neighbours 3 Al at 1.82 Å
O ×2 at 0.4950 0.5000 0.2518; neighbours 2 Al at 1.69 Å, 3 Sr at 3.21–3.27 Å
O ×2 at 0.8361 0.5000 0.7517; neighbours 2 Al at 1.71 Å, 3 Ba at 3.23 Å
Volume 610.5 Å³ per formula unit, formation energy -18472 kJ/mol

## Relaxed crystal structures (±1.2 kcal/mol per atom)

### SrAl2Si2O8
Space group C2/c (No. 15), 104 atoms in the conventional cell
Cell: a = 15.515 Å, b = 11.150 Å, c = 9.862 Å, β = 106.78 °
Sr ×8 at 0.7881 0.8765 0.7567
Al ×8 at 0.9189 0.0067 0.5989
Al ×8 at 0.4339 0.1036 0.3148
Si ×8 at 0.3904 0.6288 0.8416
Si ×8 at 0.6429 0.1060 0.5182
O ×8 at 0.3764 0.9920 0.3706
O ×8 at 0.5037 0.6044 0.5984
O ×8 at 0.5543 0.9031 0.8661
O ×8 at 0.3433 0.2368 0.9253
O ×8 at 0.3709 0.7723 0.8343
O ×8 at 0.5468 0.3749 0.7964
O ×8 at 0.8439 0.0526 0.9436
O ×8 at 0.8466 0.9291 0.1865
Volume 204.2 Å³ per formula unit, formation energy -850 kcal/mol

### Y3Pd2Si3
Space group Cmcm (No. 63), 32 atoms in the conventional cell
Cell: a = 4.223 Å, b = 10.350 Å, c = 14.057 Å
Y ×8 at 0.5000 0.0890 0.3896
Y ×4 at 0.0000 0.1323 0.7500
Si ×4 at 0.0000 0.1627 0.2500
Si ×8 at 0.0000 0.1069 0.5386
Pd ×8 at 0.5000 0.2025 0.5959
Volume 153.6 Å³ per formula unit, formation energy -188 kcal/mol

### Sr5Co3F19
Space group P1 (No. 1), 54 atoms in the conventional cell
Cell: a = 7.098 Å, b = 10.449 Å, c = 10.508 Å, α = 83.60 °, β = 70.78 °, γ = 70.51 °
Sr ×1 at 0.7808 0.1662 0.2776
Sr ×1 at 0.2123 0.8419 0.7274
Sr ×1 at 0.0515 0.7289 0.1660
Sr ×1 at 0.9460 0.2713 0.8441
Sr ×1 at 0.5981 0.1563 0.6703
Sr ×1 at 0.4091 0.8376 0.3288
Sr ×1 at 0.2598 0.3247 0.1535
Sr ×1 at 0.7534 0.6632 0.8367
Sr ×1 at 0.7319 0.5158 0.5207
Sr ×1 at 0.2687 0.4803 0.4817
Co ×1 at 0.8189 0.8361 0.5180
Co ×1 at 0.1828 0.1637 0.4776
Co ×1 at 0.3421 0.4817 0.8412
Co ×1 at 0.6582 0.5182 0.1675
Co ×1 at 0.7430 0.0038 0.0008
Co ×1 at 0.2524 0.9985 0.9930
F ×1 at 0.4175 0.1553 0.3313
F ×1 at 0.5814 0.8436 0.6583
F ×1 at 0.9087 0.8986 0.6350
F ×1 at 0.8045 0.6382 0.1154
F ×1 at 0.0869 0.1066 0.3605
F ×1 at 0.1913 0.3643 0.9038
F ×1 at 0.5699 0.3366 0.8511
F ×1 at 0.4284 0.6604 0.1562
F ×1 at 0.7001 0.9290 0.1707
F ×1 at 0.2814 0.0692 0.8214
F ×1 at 0.8175 0.0730 0.8336
F ×1 at 0.8098 0.8433 0.9245
F ×1 at 0.2032 0.9294 0.1610
F ×1 at 0.0776 0.1632 0.0611
F ×1 at 0.6864 0.1715 0.0679
F ×1 at 0.4040 0.8302 0.9235
F ×1 at 0.6449 0.3125 0.4643
F ×1 at 0.3519 0.6898 0.5449
F ×1 at 0.0798 0.5418 0.3080
F ×1 at 0.9321 0.4535 0.6913
F ×1 at 0.0296 0.9451 0.9853
F ×1 at 0.9237 0.6635 0.5722
F ×1 at 0.0794 0.3363 0.4256
F ×1 at 0.4096 0.4263 0.6709
F ×1 at 0.5763 0.5712 0.3400
F ×1 at 0.7259 0.7692 0.4024
F ×1 at 0.2858 0.2270 0.5895
F ×1 at 0.9393 0.1895 0.6180
F ×1 at 0.1185 0.6248 0.8215
F ×1 at 0.0641 0.8135 0.3796
F ×1 at 0.8838 0.3821 0.1955
F ×1 at 0.5060 0.3967 0.2295
F ×1 at 0.4994 0.5981 0.7707
F ×1 at 0.7106 0.0127 0.4696
F ×1 at 0.2872 0.9862 0.5257
F ×1 at 0.2787 0.5308 0.0158
F ×1 at 0.7328 0.4698 0.9911
F ×1 at 0.4630 0.0591 0.0086
Volume 346.8 Å³ per formula unit, formation energy -2038 kcal/mol

### As5Te7I
Space group P1 (No. 1), 13 atoms in the conventional cell
Cell: a = 6.861 Å, b = 7.045 Å, c = 8.261 Å, α = 104.20 °, β = 102.45 °, γ = 93.16 °
Te ×1 at 0.6547 0.1528 0.4467
Te ×1 at 0.3645 0.1574 0.9468
Te ×1 at 0.0925 0.2293 0.3424
Te ×1 at 0.1489 0.4400 0.8039
Te ×1 at 0.8631 0.5111 0.1995
Te ×1 at 0.6139 0.8301 0.0593
Te ×1 at 0.3296 0.9244 0.4971
As ×1 at 0.0157 0.9742 0.0338
As ×1 at 0.7598 0.3211 0.8657
As ×1 at 0.4677 0.3863 0.2725
As ×1 at 0.5579 0.5671 0.7623
As ×1 at 0.2206 0.7211 0.1463
I ×1 at 0.9111 0.7851 0.6238
Volume 375.5 Å³ per formula unit, formation energy 27 kcal/mol

## Isostructural SrX2Al2O7, X = La, Eu, Gd and Ho, I4/mmm (No. 139) (±0.03 eV/atom)

compound	a (Å)	c (Å)	volume per formula unit (Å³)	formation energy from the elements (eV/atom)
SrLa2Al2O7	3.733	20.528	143.0	-3.630
SrEu2Al2O7	3.693	19.756	134.7	-3.490
SrGd2Al2O7	3.687	19.680	133.8	-3.648
SrHo2Al2O7	3.676	19.396	131.0	-3.667